Relaxed crystal structures (computed, ±0.7 kcal/mol per atom)

KYC4O12
Space group C2/c (No. 15), 72 atoms in the conventional cell
Cell: a = 16.267 Å, b = 8.402 Å, c = 11.477 Å, β = 134.76 °
K ×4 at 0.5000 0.8749 0.2500; neighbours 6 O at 2.67–3.48 Å
Y ×4 at 0.5000 0.3733 0.2500; neighbours 8 O at 2.34–2.37 Å
C ×8 at 0.2718 0.1635 0.0261; neighbours 2 O at 1.25 Å, 1 C at 1.54 Å
C ×8 at 0.5041 0.4139 0.5265; neighbours 2 O at 1.25 Å, 1 C at 1.54 Å
O ×8 at 0.3794 0.1456 0.1371; neighbours 1 C at 1.25 Å, 1 Y at 2.37 Å, 1 K at 2.67 Å
O ×8 at 0.5067 0.3974 0.6375; neighbours 1 C at 1.25 Å, 1 Y at 2.36 Å, 1 K at 2.67 Å
O ×8 at 0.1967 0.0566 0.9539; neighbours 1 C at 1.25 Å, 1 Y at 2.35 Å
O ×8 at 0.5069 0.3057 0.4547; neighbours 1 C at 1.25 Å, 1 Y at 2.34 Å
O ×8 at 0.7411 0.7718 0.6568; neighbours 1 O at 1.21 Å, 1 K at 3.48 Å
O ×8 at 0.7552 0.6597 0.7351; neighbours 1 O at 1.21 Å
Volume 278.5 Å³ per formula unit, formation energy -638 kcal/mol

---

KYC2O6
Space group C2/c (No. 15), 40 atoms in the conventional cell
Cell: a = 8.391 Å, b = 9.486 Å, c = 6.843 Å, β = 110.55 °
K ×4 at 0.5000 0.1239 0.7500; neighbours 10 O at 2.76–3.17 Å
Y ×4 at 0.5000 0.5957 0.7500; neighbours 8 O at 2.26–2.46 Å
C ×8 at 0.2327 0.8776 0.7582; neighbours 3 O at 1.26–1.30 Å
O ×8 at 0.3292 0.7721 0.7816; neighbours 1 C at 1.26 Å, 1 Y at 2.26 Å, 2 K at 3.04–3.17 Å
O ×8 at 0.2691 0.9822 0.8838; neighbours 1 C at 1.28 Å, 1 Y at 2.38 Å, 2 K at 2.76 Å
O ×8 at 0.5854 0.3828 0.6072; neighbours 1 C at 1.30 Å, 2 Y at 2.30–2.46 Å, 1 K at 2.83 Å
Volume 127.5 Å³ per formula unit, formation energy -557 kcal/mol


Relaxed crystal structure (±0.03 eV/atom)

Na2LaCPO7
Space group P2_1/m (No. 11), 24 atoms in the conventional cell
Cell: a = 5.157 Å, b = 7.069 Å, c = 9.415 Å, β = 90.97 °
Na ×4; neighbours 6 O at 2.27–2.97 Å
La ×2; neighbours 9 O at 2.40–3.04 Å
P ×2; neighbours 4 O at 1.52–1.56 Å
C ×2; neighbours 3 O at 1.25–1.31 Å
O ×2; neighbours 1 C at 1.25 Å, 2 Na at 2.27 Å
O ×2; neighbours 1 C at 1.30 Å, 2 Na at 2.31 Å, 1 La at 2.51 Å
O ×2; neighbours 1 C at 1.31 Å, 2 Na at 2.41 Å, 1 La at 2.43 Å
O ×4; neighbours 1 P at 1.53 Å, 2 La at 2.40–3.04 Å, 1 Na at 2.52 Å
O ×2; neighbours 1 P at 1.56 Å, 2 La at 2.55–2.63 Å, 2 Na at 2.97 Å
O ×2; neighbours 1 P at 1.52 Å, 2 Na at 2.44 Å, 1 La at 2.60 Å
Volume 171.6 Å³ per formula unit, formation energy −2.621 eV/atom